Crystal structure (computed, machine-learned potential, ±1.2 kcal/mol per atom)

### Nb8P5
Space group Pmc2_1 (No. 26), 52 atoms in the conventional cell
Cell: a = 3.426 Å, b = 9.305 Å, c = 26.366 Å
Nb ×2 at 0.0000 0.0859 0.3792; neighbours 5 P at 2.47–2.54 Å, 10 Nb at 2.94–3.43 Å
Nb ×2 at 0.0000 0.4163 0.6219; neighbours 5 P at 2.42–2.54 Å, 8 Nb at 3.10–3.43 Å
Nb ×2 at 0.5000 0.1643 0.1736; neighbours 5 P at 2.47–2.86 Å, 10 Nb at 3.05–3.43 Å
Nb ×2 at 0.5000 0.3351 0.8274; neighbours 5 P at 2.48–2.81 Å, 10 Nb at 3.06–3.43 Å
Nb ×2 at 0.0000 0.9259 0.1276; neighbours 5 P at 2.43–2.56 Å, 8 Nb at 3.05–3.43 Å
Nb ×2 at 0.0000 0.5782 0.8744; neighbours 5 P at 2.49–2.56 Å, 10 Nb at 2.98–3.43 Å
Nb ×2 at 0.0000 0.9691 0.0032; neighbours 4 P at 2.52–2.62 Å, 10 Nb at 3.10–3.43 Å
Nb ×2 at 0.0000 0.5174 0.9945; neighbours 4 P at 2.56 Å, 10 Nb at 2.98–3.43 Å
Nb ×2 at 0.5000 0.7534 0.5010; neighbours 4 P at 2.61–2.69 Å, 10 Nb at 2.77–3.43 Å
Nb ×2 at 0.0000 0.7564 0.2364; neighbours 5 P at 2.45–2.66 Å, 10 Nb at 2.96–3.43 Å
Nb ×2 at 0.0000 0.7433 0.7644; neighbours 5 P at 2.44–2.69 Å, 10 Nb at 2.96–3.43 Å
Nb ×2 at 0.0000 0.7603 0.4176; neighbours 5 P at 2.47–2.62 Å, 10 Nb at 2.79–3.43 Å
Nb ×2 at 0.0000 0.7460 0.5835; neighbours 5 P at 2.47–2.66 Å, 10 Nb at 2.77–3.43 Å
Nb ×2 at 0.5000 0.0030 0.2840; neighbours 5 P at 2.50–2.67 Å, 10 Nb at 2.96–3.43 Å
Nb ×2 at 0.5000 0.4967 0.7158; neighbours 5 P at 2.49–2.66 Å, 10 Nb at 2.96–3.43 Å
Nb ×2 at 0.5000 0.2581 0.4464; neighbours 3 P at 2.72–2.88 Å, 10 Nb at 2.94–3.43 Å
P ×2 at 0.5000 0.0471 0.0733; neighbours 8 Nb at 2.50–2.86 Å
P ×2 at 0.5000 0.4443 0.9266; neighbours 9 Nb at 2.53–2.82 Å
P ×2 at 0.0000 0.0119 0.2146; neighbours 7 Nb at 2.43–2.63 Å
P ×2 at 0.0000 0.4874 0.7854; neighbours 7 Nb at 2.44–2.61 Å
P ×2 at 0.5000 0.9668 0.4369; neighbours 8 Nb at 2.52–2.72 Å
P ×2 at 0.5000 0.5341 0.5641; neighbours 7 Nb at 2.54–2.66 Å
P ×2 at 0.5000 0.7461 0.1624; neighbours 7 Nb at 2.52–2.66 Å
P ×2 at 0.5000 0.7535 0.8374; neighbours 8 Nb at 2.53–2.88 Å
P ×2 at 0.0000 0.8589 0.3304; neighbours 7 Nb at 2.47–2.66 Å
P ×2 at 0.0000 0.6394 0.6694; neighbours 7 Nb at 2.42–2.69 Å
Volume 210.1 Å³ per formula unit, formation energy -266 kcal/mol